## Crystal structure (computed, ±3 kJ/mol per atom)

Mg6YSiO8
Space group P1 (No. 1), 16 atoms in the conventional cell
Cell: a = 4.118 Å, b = 4.292 Å, c = 9.882 Å, α = 93.42 °, β = 90.20 °, γ = 90.72 °
Y ×1; neighbours 6 O at 2.22–2.95 Å, 1 Si at 2.71 Å
Mg ×1; neighbours 6 O at 2.06–2.43 Å
Mg ×1; neighbours 6 O at 2.03–2.15 Å
Mg ×1; neighbours 6 O at 2.06–2.20 Å
Mg ×1; neighbours 5 O at 2.01–2.15 Å
Mg ×1; neighbours 5 O at 2.05–2.16 Å
Mg ×1; neighbours 6 O at 2.03–2.16 Å
Si ×1; neighbours 2 O at 1.63–1.69 Å, 1 Y at 2.71 Å
O ×1; neighbours 5 Mg at 2.06–2.16 Å, 1 Y at 2.95 Å
O ×1; neighbours 5 Mg at 2.08–2.43 Å, 1 Y at 2.45 Å
O ×1; neighbours 5 Mg at 2.05–2.15 Å
O ×1; neighbours 5 Mg at 2.03–2.15 Å
O ×1; neighbours 1 Si at 1.63 Å, 1 Mg at 2.13 Å, 2 Y at 2.23–2.48 Å
O ×1; neighbours 6 Mg at 2.01–2.20 Å
O ×1; neighbours 1 Si at 1.69 Å, 1 Mg at 2.03 Å, 2 Y at 2.22–2.35 Å
O ×1; neighbours 6 Mg at 2.06–2.15 Å
Volume 174.3 Å³ per formula unit, formation energy -4328 kJ/mol